Crystal structures (computed, machine-learned potential, ±0.03 eV/atom)

### LiVP2O7
Space group P-1 (No. 2), 22 atoms in the conventional cell
Cell: a = 6.409 Å, b = 6.425 Å, c = 6.638 Å, α = 68.79 °, β = 69.55 °, γ = 79.40 °
Li ×2 at 0.3256 0.1467 0.0732
V ×2 at 0.1931 0.3223 0.4802
P ×2 at 0.8219 0.2845 0.9468
P ×2 at 0.2646 0.7842 0.5589
O ×2 at 0.8609 0.2527 0.1819
O ×2 at 0.7586 0.5361 0.8499
O ×2 at 0.0570 0.2215 0.8118
O ×2 at 0.8603 0.3595 0.4974
O ×2 at 0.2337 0.0270 0.4246
O ×2 at 0.5037 0.6992 0.5267
O ×2 at 0.3542 0.8610 0.0133
Volume 119.1 Å³ per formula unit, formation energy -2.598 eV/atom

### Na2In3TaP4S2O24
Space group P1 (No. 1), 108 atoms in the conventional cell
Cell: a = 8.626 Å, b = 8.638 Å, c = 22.497 Å, α = 89.94 °, β = 89.93 °, γ = 60.07 °
Na: neighbours 6 O at 2.28–2.96 Å
Ta: neighbours 6 O at 1.92–2.06 Å
In: neighbours 6 O at 2.02–2.27 Å
P: neighbours 4 O at 1.49–1.59 Å
S: neighbours 4 O at 1.45–1.51 Å
O: neighbours 0 to 1 S at 1.45–1.51 Å, 0 to 1 In at 2.02–2.27 Å, 0 to 1 P at 1.49–1.59 Å, 0 to 1 Ta at 1.92–2.06 Å, 0 to 1 Na at 2.28–2.96 Å
Volume 484.2 Å³ per formula unit, formation energy -2.292 eV/atom

### K3Fe2P3O12
Space group C2/c (No. 15), 160 atoms in the conventional cell
Cell: a = 16.213 Å, b = 9.408 Å, c = 16.628 Å, β = 118.54 °
K ×8 at 0.5787 0.8914 0.1815
K ×8 at 0.2935 0.3646 0.9176
K ×4 at 0.5000 0.2267 0.2500
K ×4 at 0.7500 0.7500 0.5000
Fe ×8 at 0.1790 0.0128 0.3250
Fe ×8 at 0.4685 0.2565 0.4667
P ×8 at 0.4858 0.5258 0.1224
P ×8 at 0.1259 0.4751 0.9807
P ×8 at 0.3062 0.2729 0.3103
O ×8 at 0.7303 0.6448 0.7804
O ×8 at 0.2676 0.0403 0.9503
O ×8 at 0.0236 0.8602 0.5831
O ×8 at 0.0960 0.6279 0.9871
O ×8 at 0.2199 0.1871 0.2995
O ×8 at 0.3895 0.8253 0.8303
O ×8 at 0.5428 0.3871 0.4322
O ×8 at 0.5743 0.8713 0.0129
O ×8 at 0.3902 0.0537 0.1151
O ×8 at 0.3422 0.6318 0.8954
O ×8 at 0.0639 0.0150 0.7171
O ×8 at 0.1009 0.9124 0.8758
Volume 278.5 Å³ per formula unit, formation energy -2.400 eV/atom

### SbP4O12
Space group P-1 (No. 2), 68 atoms in the conventional cell
Cell: a = 7.316 Å, b = 9.618 Å, c = 13.279 Å, α = 84.73 °, β = 83.26 °, γ = 83.99 °
Sb ×2 at 0.4860 0.1534 0.8200
Sb ×2 at 0.0648 0.6880 0.6705
P ×2 at 0.1335 0.2126 0.0078
P ×2 at 0.0420 0.2308 0.5532
P ×2 at 0.6170 0.4303 0.1682
P ×2 at 0.4924 0.8084 0.9368
P ×2 at 0.2294 0.9902 0.6522
P ×2 at 0.2684 0.5197 0.2820
P ×2 at 0.0841 0.0445 0.1998
P ×2 at 0.6855 0.3683 0.5309
O ×2 at 0.2177 0.6341 0.7785
O ×2 at 0.7693 0.1630 0.3701
O ×2 at 0.8884 0.9949 0.2395
O ×2 at 0.7317 0.4863 0.5987
O ×2 at 0.8899 0.6843 0.3777
O ×2 at 0.5052 0.6617 0.4557
O ×2 at 0.6223 0.5733 0.1227
O ×2 at 0.4067 0.0450 0.6522
O ×2 at 0.5867 0.1551 0.9577
O ×2 at 0.0784 0.0742 0.0840
O ×2 at 0.7151 0.3419 0.7701
O ×2 at 0.2314 0.9355 0.2260
O ×2 at 0.3014 0.2548 0.0650
O ×2 at 0.9040 0.7453 0.5632
O ×2 at 0.0952 0.0668 0.5745
O ×2 at 0.6016 0.3207 0.0885
O ×2 at 0.9037 0.8181 0.7527
O ×2 at 0.2220 0.1486 0.9132
O ×2 at 0.9051 0.5497 0.7320
O ×2 at 0.5284 0.0727 0.1431
O ×2 at 0.9807 0.3204 0.0109
O ×2 at 0.2271 0.5781 0.5763
O ×2 at 0.8219 0.2351 0.5638
O ×2 at 0.5611 0.5914 0.7510
Volume 230.0 Å³ per formula unit, formation energy -2.170 eV/atom

### AlW2ReO8
Space group P1 (No. 1), 12 atoms in the conventional cell
Cell: a = 4.962 Å, b = 5.004 Å, c = 5.913 Å, α = 83.28 °, β = 73.79 °, γ = 73.84 °
Al ×1 at 0.8715 0.5554 0.7763
Re ×1 at 0.8580 0.9535 0.2109
W ×1 at 0.4490 0.7101 0.3705
W ×1 at 0.4030 0.2399 0.0634
O ×1 at 0.1986 0.6366 0.6527
O ×1 at 0.6973 0.7725 0.5404
O ×1 at 0.1792 0.6031 0.1728
O ×1 at 0.6525 0.8067 0.0102
O ×1 at 0.0871 0.2055 0.9450
O ×1 at 0.6434 0.3285 0.7979
O ×1 at 0.6099 0.3345 0.2908
O ×1 at 0.1545 0.0539 0.3475
Volume 135.3 Å³ per formula unit, formation energy -2.033 eV/atom

### K4HfC8O21
Space group P2_1/c (No. 14), 136 atoms in the conventional cell
Cell: a = 11.435 Å, b = 11.699 Å, c = 15.352 Å, β = 97.79 °
K ×4 at 0.5620 0.1358 0.2897
K ×4 at 0.4418 0.3196 0.5203
K ×4 at 0.0376 0.4328 0.2947
K ×4 at 0.9035 0.1264 0.4286
Hf ×4 at 0.2309 0.1251 0.1917
C ×4 at 0.1636 0.0691 0.3732
C ×4 at 0.2926 0.1097 0.3904
C ×4 at 0.0143 0.1536 0.0541
C ×4 at 0.1207 0.1761 0.0043
C ×4 at 0.3815 0.9226 0.1433
C ×4 at 0.2644 0.8698 0.1628
C ×4 at 0.3744 0.3472 0.1834
C ×4 at 0.2488 0.3857 0.1955
O ×4 at 0.1164 0.0898 0.2942
O ×4 at 0.3366 0.1252 0.3178
O ×4 at 0.3438 0.1258 0.4641
O ×4 at 0.1150 0.0220 0.4303
O ×4 at 0.0449 0.1222 0.1337
O ×4 at 0.2202 0.1540 0.0508
O ×4 at 0.1060 0.2095 0.9280
O ×4 at 0.9135 0.1650 0.0161
O ×4 at 0.3856 0.0310 0.1546
O ×4 at 0.1905 0.9449 0.1823
O ×4 at 0.2488 0.7664 0.1601
O ×4 at 0.4587 0.8625 0.1188
O ×4 at 0.3830 0.2381 0.1783
O ×4 at 0.1779 0.3023 0.2042
O ×4 at 0.2232 0.4877 0.1977
O ×4 at 0.4540 0.4158 0.1802
O ×4 at 0.6546 0.1168 0.4774
O ×4 at 0.6057 0.3801 0.0421
O ×4 at 0.7645 0.0319 0.0702
O ×4 at 0.7379 0.2015 0.1564
O ×4 at 0.8116 0.2750 0.1578
Volume 508.7 Å³ per formula unit, formation energy -1.457 eV/atom

* * *

Crystal structures (±0.03 eV per atom)

Re3Se7Cl7
Space group Pbcm (No. 57), 68 atoms in the conventional cell
Cell: a = 11.675 Å, b = 14.102 Å, c = 10.083 Å
Re ×8 at 0.2243 0.5605 0.1146; neighbours 2 Cl at 2.40 Å, 5 Se at 2.46–2.59 Å, 2 Re at 2.73 Å
Re ×4 at 0.7653 0.6079 0.7500; neighbours 2 Cl at 2.39–2.42 Å, 5 Se at 2.46–2.58 Å, 2 Re at 2.74 Å
Se ×8 at 0.6161 0.5562 0.9120; neighbours 1 Se at 2.32 Å, 2 Re at 2.50 Å
Se ×8 at 0.7893 0.8982 0.9959; neighbours 1 Se at 2.32 Å, 2 Re at 2.58 Å
Se ×4 at 0.0670 0.0026 0.7500; neighbours 3 Re at 2.46 Å
Se ×4 at 0.3692 0.8516 0.7500; neighbours 1 Se at 2.32 Å, 2 Re at 2.50 Å
Se ×4 at 0.1853 0.7109 0.2500; neighbours 1 Se at 2.32 Å, 2 Re at 2.56 Å
Cl ×4 at 0.3521 0.2491 0.7500; neighbours 1 Re at 2.42 Å
Cl ×8 at 0.3247 0.8641 0.0640; neighbours 1 Re at 2.40 Å
Cl ×8 at 0.9331 0.1150 0.9819; neighbours 1 Re at 2.40 Å
Cl ×4 at 0.5501 0.5313 0.2500
Cl ×4 at 0.0916 0.2295 0.7500; neighbours 1 Re at 2.39 Å
Volume 415.0 Å³ per formula unit, formation energy -8.78 eV per formula unit

LiVF3
Space group P-1 (No. 2), 90 atoms in the conventional cell
Cell: a = 6.718 Å, b = 7.993 Å, c = 19.802 Å, α = 81.36 °, β = 85.59 °, γ = 88.22 °
Li ×2 at 0.6962 0.6984 0.8690; neighbours 4 F at 1.73–1.92 Å
Li ×2 at 0.8935 0.3145 0.2990; neighbours 4 F at 1.81–2.00 Å
Li ×2 at 0.6531 0.4063 0.6710; neighbours 5 F at 1.80–2.31 Å
Li ×2 at 0.7478 0.3392 0.4530; neighbours 4 F at 1.81–2.07 Å
Li ×2 at 0.8487 0.0002 0.0857; neighbours 4 F at 1.81–1.86 Å
Li ×2 at 0.5153 0.4193 0.8057; neighbours 4 F at 1.81–1.93 Å
Li ×2 at 0.3654 0.2844 0.9708; neighbours 4 F at 1.75–1.94 Å
Li ×2 at 0.7050 0.0370 0.2291; neighbours 4 F at 1.78–2.00 Å
Li ×2 at 0.4807 0.8552 0.3945; neighbours 6 F at 1.83–2.34 Å
V ×2 at 0.8680 0.3524 0.9643; neighbours 6 F at 2.05–2.20 Å
V ×2 at 0.9427 0.0085 0.5798; neighbours 6 F at 2.06–2.13 Å
V ×2 at 0.7870 0.0338 0.7392; neighbours 6 F at 2.03–2.18 Å
V ×2 at 0.0240 0.6779 0.1939; neighbours 6 F at 1.99–2.18 Å
V ×2 at 0.7316 0.7343 0.5048; neighbours 6 F at 2.01–2.19 Å
V ×2 at 0.5735 0.0045 0.9193; neighbours 6 F at 2.02–2.16 Å
V ×2 at 0.8683 0.7073 0.3485; neighbours 6 F at 2.00–2.21 Å
V ×2 at 0.5855 0.7587 0.6554; neighbours 6 F at 1.97–2.23 Å
V ×2 at 0.8107 0.3933 0.1306; neighbours 6 F at 1.98–2.16 Å
F ×2 at 0.9786 0.1811 0.9026; neighbours 1 Li at 1.83 Å, 2 V at 2.05–2.07 Å
F ×2 at 0.8906 0.5166 0.8694; neighbours 1 Li at 1.92 Å, 3 V at 2.12–2.18 Å
F ×2 at 0.8849 0.8482 0.6731; neighbours 1 Li at 2.00 Å, 3 V at 2.10–2.23 Å
F ×2 at 0.7695 0.9220 0.8386; neighbours 1 Li at 1.87 Å, 2 V at 2.03–2.16 Å
F ×2 at 0.9744 0.1720 0.4846; neighbours 1 Li at 2.07 Å, 3 V at 2.10–2.17 Å
F ×2 at 0.8354 0.1909 0.6406; neighbours 3 V at 2.10–2.21 Å, 2 Li at 2.21–2.34 Å
F ×2 at 0.5624 0.7510 0.9453; neighbours 2 Li at 1.75–1.80 Å, 1 V at 2.02 Å
F ×2 at 0.9908 0.5337 0.2908; neighbours 1 Li at 1.87 Å, 2 V at 2.04–2.08 Å
F ×2 at 0.7050 0.2525 0.7769; neighbours 2 Li at 1.93–2.31 Å, 2 V at 2.05–2.07 Å
F ×2 at 0.8374 0.5603 0.4433; neighbours 1 Li at 1.86 Å, 2 V at 2.06 Å
F ×2 at 0.9244 0.8704 0.2541; neighbours 1 Li at 2.00 Å, 3 V at 2.13–2.14 Å
F ×2 at 0.6091 0.2683 0.9241; neighbours 1 Li at 1.83 Å, 2 V at 2.14 Å
F ×2 at 0.7079 0.5840 0.5966; neighbours 1 Li at 1.91 Å, 2 V at 2.02–2.06 Å
F ×2 at 0.7776 0.8970 0.4099; neighbours 3 V at 2.08–2.13 Å, 1 Li at 2.09 Å
F ×2 at 0.6577 0.9364 0.5667; neighbours 3 V at 2.06–2.19 Å, 1 Li at 2.10 Å
F ×2 at 0.4841 0.5996 0.8519; neighbours 2 Li at 1.73–1.82 Å, 1 V at 1.98 Å
F ×2 at 0.5174 0.9656 0.7060; neighbours 2 Li at 1.89–2.27 Å, 2 V at 2.08 Å
F ×2 at 0.5837 0.5596 0.7271; neighbours 2 Li at 1.80 Å, 1 V at 1.97 Å
F ×2 at 0.8955 0.2242 0.0616; neighbours 1 Li at 1.81 Å, 2 V at 2.06–2.10 Å
F ×2 at 0.8390 0.2360 0.2213; neighbours 2 Li at 1.81–1.83 Å, 1 V at 2.05 Å
F ×2 at 0.7005 0.2759 0.3702; neighbours 2 Li at 1.84 Å, 1 V at 2.06 Å
F ×2 at 0.8341 0.5491 0.0310; neighbours 1 Li at 1.86 Å, 3 V at 2.16–2.20 Å
F ×2 at 0.7540 0.6072 0.1768; neighbours 1 Li at 1.83 Å, 2 V at 1.99–2.07 Å
F ×2 at 0.3636 0.0225 0.8487; neighbours 2 Li at 1.78–1.85 Å, 1 V at 2.05 Å
F ×2 at 0.5531 0.2750 0.5193; neighbours 2 Li at 1.81–1.86 Å, 1 V at 2.01 Å
F ×2 at 0.6891 0.9561 0.0177; neighbours 2 Li at 1.86–1.94 Å, 2 V at 2.12 Å
F ×2 at 0.4264 0.3007 0.6599; neighbours 2 Li at 1.81–1.83 Å, 1 V at 2.00 Å
Volume 58.2 Å³ per formula unit, formation energy -14.71 eV per formula unit